Crystal structures (computed, ±5 kJ/mol per atom)

### Cs2MnSO4F3
Space group P2_1/c (No. 14), 44 atoms in the conventional cell
Cell: a = 7.339 Å, b = 11.513 Å, c = 9.135 Å, β = 92.39 °
Cs ×4 at 0.7933 0.1862 0.6730; neighbours 4 F at 2.93–3.20 Å, 6 O at 2.99–3.69 Å
Cs ×4 at 0.2862 0.3121 0.8215; neighbours 5 F at 2.98–3.76 Å, 6 O at 3.01–3.81 Å
Mn ×2 at 0.5000 0.0000 0.0000; neighbours 4 F at 1.82–2.12 Å, 2 O at 1.96 Å
Mn ×2 at 0.0000 0.0000 0.0000; neighbours 4 F at 1.82–1.91 Å, 2 O at 2.14 Å
S ×4 at 0.2518 0.9982 0.7053; neighbours 4 O at 1.45–1.52 Å
O ×4 at 0.8959 0.4502 0.7063; neighbours 1 S at 1.49 Å, 1 Mn at 2.14 Å, 3 Cs at 3.14–3.69 Å
O ×4 at 0.3972 0.0491 0.8090; neighbours 1 S at 1.52 Å, 1 Mn at 1.96 Å, 3 Cs at 3.14–3.81 Å
O ×4 at 0.3305 0.9047 0.6215; neighbours 1 S at 1.45 Å, 3 Cs at 2.99–3.29 Å
O ×4 at 0.1837 0.0937 0.6143; neighbours 1 S at 1.45 Å, 3 Cs at 3.01–3.22 Å
F ×4 at 0.5189 0.3468 0.5475; neighbours 1 Mn at 1.82 Å, 3 Cs at 2.93–3.20 Å
F ×4 at 0.0239 0.1541 0.9616; neighbours 1 Mn at 1.82 Å, 4 Cs at 2.98–3.76 Å
F ×4 at 0.7608 0.0031 0.9094; neighbours 2 Mn at 1.91–2.12 Å, 2 Cs at 3.03–3.06 Å
Volume 192.8 Å³ per formula unit, formation energy -2577 kJ/mol

### CeSe2
Space group R3m (No. 160), 18 atoms in the conventional cell
Cell: a = 4.118 Å, c = 36.512 Å
Ce ×3 at 0.3333 0.6667 0.7502; neighbours 6 Se at 2.89 Å
Ce ×3 at 0.0000 0.0000 0.9164; neighbours 6 Se at 2.83 Å
Se ×3 at 0.3333 0.6667 0.8746; neighbours 3 Ce at 2.83 Å
Se ×3 at 0.6667 0.3333 0.7049; neighbours 3 Ce at 2.90 Å
Se ×3 at 0.6667 0.3333 0.7953; neighbours 3 Ce at 2.89 Å
Se ×3 at 0.6667 0.3333 0.9582; neighbours 3 Ce at 2.83 Å
Volume 89.4 Å³ per formula unit, formation energy -445 kJ/mol

### TiNbW2
Space group Imm2 (No. 44), 8 atoms in the conventional cell
Cell: a = 3.190 Å, b = 4.530 Å, c = 9.077 Å
Ti ×2 at 0.5000 0.0000 0.3793; neighbours 8 W at 2.77–3.18 Å, 4 Nb at 2.86–3.13 Å, 2 Ti at 3.19 Å
Nb ×2 at 0.0000 0.0000 0.1181; neighbours 8 W at 2.76–3.21 Å, 4 Ti at 2.86–3.13 Å, 2 Nb at 3.19 Å
W ×2 at 0.5000 0.5000 0.1333; neighbours 6 W at 2.67–3.30 Å, 4 Nb at 2.77 Å, 4 Ti at 2.80–3.18 Å
W ×2 at 0.0000 0.5000 0.3694; neighbours 6 W at 2.67–3.30 Å, 4 Nb at 2.76–3.21 Å, 4 Ti at 2.77 Å
Volume 65.6 Å³ per formula unit, formation energy 5 kJ/mol

### CdH18N4Se4O14
Space group P-1 (No. 2), 41 atoms in the conventional cell
Cell: a = 5.720 Å, b = 7.276 Å, c = 10.667 Å, α = 90.88 °, β = 105.12 °, γ = 110.90 °
Cd ×1 at 0.0000 0.0000 0.0000; neighbours 6 O at 2.24–2.32 Å
H ×2 at 0.8758 0.4367 0.1847; neighbours 1 N at 1.03 Å
H ×2 at 0.7715 0.3930 0.0203; neighbours 1 N at 1.03 Å
H ×2 at 0.5633 0.3919 0.1054; neighbours 1 N at 1.03 Å
H ×2 at 0.7932 0.6068 0.0995; neighbours 1 N at 1.02 Å
H ×2 at 0.1488 0.8809 0.4150; neighbours 1 N at 1.02 Å
H ×2 at 0.1292 0.6429 0.4066; neighbours 1 N at 1.03 Å
H ×2 at 0.0443 0.7309 0.5256; neighbours 1 N at 1.03 Å
H ×2 at 0.3566 0.8124 0.5259; neighbours 1 N at 1.03 Å
H ×2 at 0.4078 0.2674 0.6707; neighbours 1 O at 1.00 Å
Se ×2 at 0.4418 0.0453 0.8206; neighbours 3 O at 1.67–1.74 Å
Se ×2 at 0.3081 0.3327 0.2976; neighbours 4 O at 1.63–1.66 Å
N ×2 at 0.7527 0.4582 0.1014; neighbours 4 H at 1.02 Å
N ×2 at 0.1668 0.7673 0.4671; neighbours 4 H at 1.02 Å
O ×2 at 0.3188 0.1329 0.3607; neighbours 1 Se at 1.63 Å
O ×2 at 0.5931 0.5127 0.3503; neighbours 1 Se at 1.63 Å
O ×2 at 0.0764 0.3915 0.3299; neighbours 1 Se at 1.64 Å
O ×2 at 0.2393 0.2938 0.1364; neighbours 1 Se at 1.66 Å, 1 Cd at 2.31 Å
O ×2 at 0.7535 0.1802 0.9015; neighbours 1 Se at 1.68 Å, 1 Cd at 2.32 Å
O ×2 at 0.2805 0.1523 0.8875; neighbours 1 Se at 1.67 Å, 1 Cd at 2.24 Å
O ×2 at 0.4006 0.1280 0.6668; neighbours 1 H at 1.00 Å, 1 Se at 1.74 Å
Volume 397.4 Å³ per formula unit, formation energy -3182 kJ/mol

### Rb3Mn
Space group Fm-3m (No. 225), 16 atoms in the conventional cell
Cell: a = 9.829 Å
Rb ×8 at 0.2500 0.7500 0.7500; neighbours 10 Rb at 4.26–4.91 Å, 4 Mn at 4.26 Å
Rb ×4 at 0.5000 0.0000 0.0000; neighbours 8 Rb at 4.26 Å
Mn ×4 at 0.5000 0.5000 0.0000; neighbours 8 Rb at 4.26 Å
Volume 237.4 Å³ per formula unit, formation energy 181 kJ/mol

### LiFeBO3
Space group P2_1/c (No. 14), 24 atoms in the conventional cell
Cell: a = 5.286 Å, b = 8.544 Å, c = 5.761 Å, β = 115.52 °
Li ×4 at 0.3374 0.7793 0.2483; neighbours 4 O at 1.87–1.95 Å
Fe ×4 at 0.1582 0.0602 0.8140; neighbours 5 O at 1.97–2.38 Å
B ×4 at 0.7718 0.8658 0.6696; neighbours 3 O at 1.36–1.40 Å
O ×4 at 0.5901 0.7424 0.6023; neighbours 1 B at 1.36 Å, 2 Li at 1.87–1.92 Å, 1 Fe at 1.97 Å
O ×4 at 0.2545 0.0018 0.2070; neighbours 1 B at 1.38 Å, 1 Li at 1.94 Å, 2 Fe at 2.15–2.20 Å
O ×4 at 0.0098 0.8569 0.6221; neighbours 1 B at 1.40 Å, 1 Li at 1.95 Å, 2 Fe at 2.03–2.38 Å
Volume 58.7 Å³ per formula unit, formation energy -1254 kJ/mol